Relaxed crystal structures (computed, ±5 kJ/mol per atom)

### K2Mg2O3
Space group P2_1/c (No. 14), 14 atoms in the conventional cell
Cell: a = 5.843 Å, b = 6.184 Å, c = 6.284 Å, β = 113.75 °
K ×4; neighbours 6 O at 2.59–3.19 Å
Mg ×4; neighbours 4 O at 1.95–2.04 Å
O ×2; neighbours 2 Mg at 1.95 Å, 4 K at 2.59–2.64 Å
O ×4; neighbours 3 Mg at 2.00–2.04 Å, 4 K at 2.70–3.19 Å
Volume 103.9 Å³ per formula unit, formation energy -1546 kJ/mol

---

### Al3Ga
Space group Pm-3m (No. 221), 4 atoms in the conventional cell
Cell: a = 4.043 Å
Al ×3; neighbours 4 Ga at 2.86 Å, 8 Al at 2.86 Å
Ga ×1; neighbours 12 Al at 2.86 Å
Volume 66.1 Å³ per formula unit, formation energy 11 kJ/mol
Same arrangement of atoms: CoNi3, NaHo3, RuRh3, Ir3Pb

---

### CH2O2
Space group P2_1 (No. 4), 20 atoms in the conventional cell
Cell: a = 3.463 Å, b = 7.513 Å, c = 8.029 Å, β = 91.30 °
H ×2; neighbours 1 C at 1.09 Å
H ×2; neighbours 1 C at 1.09 Å
H ×2; neighbours 1 O at 0.99 Å
H ×2; neighbours 1 O at 0.99 Å
C ×2; neighbours 1 H at 1.09 Å, 2 O at 1.21–1.32 Å
C ×2; neighbours 1 H at 1.09 Å, 2 O at 1.21–1.31 Å
O ×2; neighbours 1 C at 1.21 Å
O ×2; neighbours 1 C at 1.21 Å
O ×2; neighbours 1 H at 0.99 Å, 1 C at 1.32 Å
O ×2; neighbours 1 H at 0.99 Å, 1 C at 1.31 Å
Volume 52.2 Å³ per formula unit, formation energy -462 kJ/mol

---

### CsK2GaF6
Space group Fm-3m (No. 225), 40 atoms in the conventional cell
Cell: a = 9.176 Å
Cs ×4; neighbours 6 F at 2.71 Å
K ×8; neighbours 12 F at 3.27 Å
Ga ×4; neighbours 6 F at 1.88 Å
F ×24; neighbours 1 Ga at 1.88 Å, 1 Cs at 2.71 Å, 4 K at 3.27 Å
Volume 193.2 Å³ per formula unit, formation energy -2848 kJ/mol
Same arrangement of atoms: CsK2AlCl6, Rb2TlAlF6